# Relaxed crystal structure (computed, ±0.7 kcal/mol per atom)

Na2Y3Te4Cl3O12
Space group C2/c (No. 15), 96 atoms in the conventional cell
Cell: a = 23.626 Å, b = 5.501 Å, c = 16.531 Å, β = 134.08 °
Na ×8 at 0.8343 0.2842 0.9305; neighbours 3 O at 2.25–2.62 Å, 4 Cl at 2.91–3.31 Å
Y ×4 at 0.0000 0.2476 0.2500; neighbours 8 O at 2.29–2.47 Å
Y ×8 at 0.9992 0.2510 0.9150; neighbours 8 O at 2.29–2.44 Å
Te ×8 at 0.8636 0.7998 0.0955; neighbours 3 O at 1.88 Å
Te ×8 at 0.3659 0.7970 0.3019; neighbours 3 O at 1.86–1.89 Å
Cl ×4 at 0.2500 0.7500 0.0000; neighbours 2 Na at 2.92 Å
Cl ×8 at 0.2500 0.7569 0.3322; neighbours 3 Na at 2.91–3.31 Å
O ×8 at 0.9257 0.5495 0.1134; neighbours 1 Te at 1.88 Å, 2 Y at 2.33–2.40 Å, 1 Na at 2.62 Å
O ×8 at 0.9282 0.0749 0.7420; neighbours 1 Te at 1.88 Å, 2 Y at 2.29–2.39 Å
O ×8 at 0.9130 0.0161 0.0721; neighbours 1 Te at 1.89 Å, 1 Na at 2.25 Å, 2 Y at 2.43–2.47 Å
O ×8 at 0.4304 0.5546 0.4086; neighbours 1 Te at 1.86 Å, 2 Y at 2.29–2.38 Å
O ×8 at 0.9318 0.4214 0.2868; neighbours 1 Te at 1.87 Å, 2 Y at 2.29–2.36 Å
O ×8 at 0.9146 0.4827 0.9223; neighbours 1 Te at 1.89 Å, 1 Na at 2.27 Å, 2 Y at 2.43 Å
Volume 385.8 Å³ per formula unit, formation energy -1282 kcal/mol